# Oxides of Rb (computed, ±0.03 eV per atom of the compound)

compound  O per Rb  formation energy per Rb (eV)  formation energy per O (eV)
Rb6O      0.17      -0.57                         -3.42
Rb9O2     0.22      -0.76                         -3.42
Rb2O      0.50      -1.68                         -3.36
Rb2O2     1.00      -2.42                         -2.42
Rb2O3     1.50      -2.63                         -1.75
RbO2      2.00      -2.85                         -1.43

6 Rb6O + O2 → 4 Rb9O2: -6.84 ± 0.8 eV, or -3.42 per O
2 Rb2O3 + O2 -> 4 RbO2: -0.91 ± 0.2 eV, or -0.45 per O

# Tellurides of Rb

compound,Te per Rb,formation energy per Rb (eV),formation energy per Te (eV)
Rb2Te,0.50,-1.76,-3.52
RbTe,1.00,-2.02,-2.02
Rb2Te3,1.50,-2.11,-1.41
Rb2Te5,2.50,-2.14,-0.86
RbTe6,6.00,-2.08,-0.35

Rb2Te + Te -> 2 RbTe: -0.52 ± 0.15 eV, or -0.52 per Te
Rb2Te5 + 7 Te → 2 RbTe6: 0.12 ± 0.5 eV, or 0.02 per Te

# Fluorides of Rb (±3 kJ/mol per atom of the compound)

RbF: F per Rb 1.00; formation energy per Rb -558 kJ/mol; formation energy per F -558 kJ/mol. RbF3: F per Rb 3.00; formation energy per Rb -551 kJ/mol; formation energy per F -184 kJ/mol.

RbF + F2 -> RbF3: 7 ± 8 kJ/mol, or 3 per F